## Relaxed crystal structures (calculated, from a machine-learned potential, ±5 kJ/mol per atom)

### SnH12C2N6Cl6
Space group C2/c (No. 15), 108 atoms in the conventional cell
Cell: a = 14.994 Å, b = 8.633 Å, c = 13.217 Å, β = 122.24 °
Sn ×4 at 0.0000 0.3492 0.2500; neighbours 6 Cl at 2.43 Å
H ×8 at 0.6205 0.1160 0.1252; neighbours 1 N at 1.01 Å
H ×8 at 0.7202 0.2159 0.1265; neighbours 1 N at 1.01 Å
H ×8 at 0.7290 0.4844 0.1442; neighbours 1 N at 1.01 Å
H ×8 at 0.6320 0.5843 0.1504; neighbours 1 N at 1.01 Å
H ×8 at 0.9937 0.9486 0.1428; neighbours 1 N at 1.01 Å
H ×8 at 0.9914 0.7484 0.1368; neighbours 1 N at 1.01 Å
C ×8 at 0.6170 0.3490 0.1426; neighbours 3 N at 1.33 Å
N ×8 at 0.6610 0.2159 0.1417; neighbours 2 H at 1.01 Å, 1 C at 1.33 Å
N ×8 at 0.6619 0.4823 0.1446; neighbours 2 H at 1.01 Å, 1 C at 1.33 Å
N ×8 at 0.0291 0.8486 0.1441; neighbours 2 H at 1.01 Å, 1 C at 1.33 Å
Cl ×8 at 0.8763 0.1474 0.1263; neighbours 1 Sn at 2.43 Å
Cl ×8 at 0.5774 0.8489 0.1289; neighbours 1 Sn at 2.43 Å
Cl ×8 at 0.8752 0.5462 0.1216; neighbours 1 Sn at 2.43 Å
Volume 361.8 Å³ per formula unit, formation energy -1483 kJ/mol

### SnH6CN3Cl3
Space group Pbca (No. 61), 112 atoms in the conventional cell
Cell: a = 7.612 Å, b = 11.901 Å, c = 17.531 Å
Sn ×8 at 0.6605 0.7675 0.3815; neighbours 4 Cl at 2.49–3.15 Å
H ×8 at 0.0024 0.9531 0.2982; neighbours 1 N at 1.01 Å
H ×8 at 0.0911 0.0703 0.2545; neighbours 1 N at 1.01 Å
H ×8 at 0.2878 0.1824 0.3189; neighbours 1 N at 1.01 Å
H ×8 at 0.3829 0.1358 0.4028; neighbours 1 N at 1.01 Å
H ×8 at 0.0943 0.9040 0.4213; neighbours 1 N at 1.01 Å
H ×8 at 0.2567 0.9817 0.4654; neighbours 1 N at 1.01 Å
C ×8 at 0.1869 0.0370 0.3599; neighbours 3 N at 1.33 Å
N ×8 at 0.0756 0.0238 0.3021; neighbours 2 H at 1.01 Å, 1 C at 1.33 Å
N ×8 at 0.2992 0.1223 0.3591; neighbours 2 H at 1.01 Å, 1 C at 1.33 Å
N ×8 at 0.1861 0.9652 0.4179; neighbours 2 H at 1.01 Å, 1 C at 1.33 Å
Cl ×8 at 0.8835 0.7833 0.2707; neighbours 1 Sn at 2.59 Å
Cl ×8 at 0.6673 0.9750 0.3991; neighbours 1 Sn at 2.49 Å
Cl ×8 at 0.9173 0.7537 0.4737; neighbours 2 Sn at 2.54–3.15 Å
Volume 198.5 Å³ per formula unit, formation energy -771 kJ/mol

### SnH22C6N2Cl4
Space group P-1 (No. 2), 35 atoms in the conventional cell
Cell: a = 6.561 Å, b = 7.230 Å, c = 8.178 Å, α = 108.95 °, β = 98.55 °, γ = 93.88 °
Sn ×1 at 0.5000 0.5000 0.5000; neighbours 2 C at 2.12 Å, 4 Cl at 2.61 Å
H ×2 at 0.2587 0.7125 0.2151; neighbours 1 N at 1.03 Å
H ×2 at 0.9318 0.8250 0.1412; neighbours 1 C at 1.09 Å
H ×2 at 0.0616 0.0712 0.2305; neighbours 1 C at 1.09 Å
H ×2 at 0.1165 0.3669 0.5189; neighbours 1 C at 1.09 Å
H ×2 at 0.2746 0.4600 0.7330; neighbours 1 C at 1.09 Å
H ×2 at 0.2996 0.2215 0.5869; neighbours 1 C at 1.09 Å
H ×2 at 0.1583 0.7371 0.9269; neighbours 1 C at 1.09 Å
H ×2 at 0.0423 0.9268 0.3691; neighbours 1 C at 1.08 Å
H ×2 at 0.4329 0.7682 0.9985; neighbours 1 C at 1.09 Å
H ×2 at 0.2993 0.9779 0.0112; neighbours 1 C at 1.09 Å
H ×2 at 0.3782 0.9418 0.2898; neighbours 1 N at 1.03 Å
C ×2 at 0.0580 0.9238 0.2382; neighbours 3 H at 1.08 Å, 1 N at 1.48 Å
C ×2 at 0.2896 0.8314 0.0210; neighbours 3 H at 1.09 Å, 1 N at 1.48 Å
C ×2 at 0.2674 0.3700 0.5964; neighbours 3 H at 1.09 Å, 1 Sn at 2.12 Å
N ×2 at 0.2564 0.8487 0.2003; neighbours 2 H at 1.03 Å, 2 C at 1.48 Å
Cl ×2 at 0.2600 0.4055 0.1910; neighbours 1 Sn at 2.62 Å
Cl ×2 at 0.6555 0.1672 0.3952; neighbours 1 Sn at 2.61 Å
Volume 360.0 Å³ per formula unit, formation energy -1279 kJ/mol

### SnH6CNCl3
Space group P1 (No. 1), 12 atoms in the conventional cell
Cell: a = 5.648 Å, b = 5.677 Å, c = 5.784 Å, α = 97.44 °, β = 92.93 °, γ = 96.08 °
Sn ×1 at 0.4818 0.4862 0.5194; neighbours 6 Cl at 2.55–3.24 Å
H ×1 at 0.8898 0.7871 0.0691; neighbours 1 C at 1.09 Å
H ×1 at 0.9142 0.0843 0.2194; neighbours 1 C at 1.09 Å
H ×1 at 0.1752 0.9361 0.1773; neighbours 1 C at 1.09 Å
H ×1 at 0.8657 0.0685 0.7961; neighbours 1 N at 1.03 Å
H ×1 at 0.1136 0.9418 0.7658; neighbours 1 N at 1.02 Å
H ×1 at 0.1291 0.2179 0.9009; neighbours 1 N at 1.03 Å
C ×1 at 0.9997 0.9582 0.1031; neighbours 3 H at 1.09 Å, 1 N at 1.49 Å
N ×1 at 0.0281 0.0542 0.8776; neighbours 3 H at 1.02 Å, 1 C at 1.49 Å
Cl ×1 at 0.5076 0.9438 0.5741; neighbours 2 Sn at 2.56–3.15 Å
Cl ×1 at 0.9358 0.5182 0.5590; neighbours 2 Sn at 2.55–3.13 Å
Cl ×1 at 0.4602 0.4993 0.9600; neighbours 2 Sn at 2.55–3.24 Å
Volume 182.5 Å³ per formula unit, formation energy -733 kJ/mol

### TaH24C8N4Cl
Space group P2_1/c (No. 14), 152 atoms in the conventional cell
Cell: a = 8.504 Å, b = 11.590 Å, c = 14.978 Å, β = 112.11 °
Ta ×4 at 0.3064 0.2866 0.1242; neighbours 4 N at 1.96–2.00 Å, 1 Cl at 2.50 Å
H ×4 at 0.0642 0.3094 0.2897; neighbours 1 C at 1.10 Å
H ×4 at 0.0293 0.3791 0.1783; neighbours 1 C at 1.09 Å
H ×4 at 0.1577 0.4459 0.2876; neighbours 1 C at 1.10 Å
H ×4 at 0.4400 0.3529 0.3838; neighbours 1 C at 1.10 Å
H ×4 at 0.5031 0.2307 0.3336; neighbours 1 C at 1.09 Å
H ×4 at 0.3382 0.2182 0.3775; neighbours 1 C at 1.10 Å
H ×4 at 0.7301 0.3625 0.1197; neighbours 1 C at 1.10 Å
H ×4 at 0.5329 0.3876 0.0254; neighbours 1 C at 1.09 Å
H ×4 at 0.6535 0.2644 0.0222; neighbours 1 C at 1.09 Å
H ×4 at 0.6660 0.1016 0.1150; neighbours 1 C at 1.10 Å
H ×4 at 0.5835 0.1030 0.2081; neighbours 1 C at 1.09 Å
H ×4 at 0.7639 0.1864 0.2195; neighbours 1 C at 1.10 Å
H ×4 at 0.0564 0.3679 0.8577; neighbours 1 C at 1.10 Å
H ×4 at 0.2194 0.4500 0.9440; neighbours 1 C at 1.09 Å
H ×4 at 0.0036 0.4721 0.9275; neighbours 1 C at 1.10 Å
H ×4 at 0.8457 0.3130 0.9532; neighbours 1 C at 1.09 Å
H ×4 at 0.9515 0.1943 0.0262; neighbours 1 C at 1.09 Å
H ×4 at 0.9356 0.2036 0.9049; neighbours 1 C at 1.10 Å
H ×4 at 0.3455 0.9683 0.0807; neighbours 1 C at 1.10 Å
H ×4 at 0.3249 0.0899 0.0049; neighbours 1 C at 1.09 Å
H ×4 at 0.1425 0.0126 0.0008; neighbours 1 C at 1.10 Å
H ×4 at 0.0645 0.0143 0.1420; neighbours 1 C at 1.10 Å
H ×4 at 0.1732 0.1079 0.2394; neighbours 1 C at 1.09 Å
H ×4 at 0.2755 0.9825 0.2204; neighbours 1 C at 1.10 Å
C ×4 at 0.1229 0.3628 0.2504; neighbours 3 H at 1.09 Å, 1 N at 1.45 Å
C ×4 at 0.3948 0.2754 0.3396; neighbours 3 H at 1.09 Å, 1 N at 1.45 Å
C ×4 at 0.6154 0.3207 0.0692; neighbours 3 H at 1.09 Å, 1 N at 1.46 Å
C ×4 at 0.6409 0.1557 0.1685; neighbours 3 H at 1.09 Å, 1 N at 1.46 Å
C ×4 at 0.0985 0.4073 0.9295; neighbours 3 H at 1.09 Å, 1 N at 1.46 Å
C ×4 at 0.9532 0.2536 0.9703; neighbours 3 H at 1.09 Å, 1 N at 1.46 Å
C ×4 at 0.2676 0.0440 0.0485; neighbours 3 H at 1.09 Å, 1 N at 1.46 Å
C ×4 at 0.1881 0.0527 0.1845; neighbours 3 H at 1.09 Å, 1 N at 1.45 Å
N ×4 at 0.2718 0.3064 0.2454; neighbours 2 C at 1.45 Å, 1 Ta at 1.96 Å
N ×4 at 0.5332 0.2529 0.1212; neighbours 2 C at 1.46 Å, 1 Ta at 1.99 Å
N ×4 at 0.1118 0.3192 0.0014; neighbours 2 C at 1.46 Å, 1 Ta at 1.99 Å
N ×4 at 0.2526 0.1187 0.1230; neighbours 2 C at 1.45 Å, 1 Ta at 2.00 Å
Cl ×4 at 0.3783 0.4964 0.1266; neighbours 1 Ta at 2.50 Å
Volume 341.9 Å³ per formula unit, formation energy -737 kJ/mol

### C6H20Cl6N2Te
Space group Pa-3 (No. 205), 140 atoms in the conventional cell
Cell: a = 11.972 Å
Te ×4 at 0.5000 0.5000 0.5000; neighbours 6 Cl at 2.54 Å
H ×24 at 0.4345 0.2474 0.1999; neighbours 1 C at 1.09 Å
H ×24 at 0.7721 0.8647 0.6976; neighbours 1 C at 1.09 Å
H ×24 at 0.3522 0.8595 0.3656; neighbours 1 C at 1.09 Å
H ×8 at 0.1544 0.8456 0.3456; neighbours 1 N at 1.02 Å
C ×24 at 0.2162 0.6865 0.3526; neighbours 3 H at 1.09 Å, 1 N at 1.48 Å
N ×8 at 0.7038 0.7962 0.2038; neighbours 1 H at 1.02 Å, 3 C at 1.48 Å
Cl ×24 at 0.5317 0.0244 0.2082; neighbours 1 Te at 2.54 Å
Volume 429.0 Å³ per formula unit, formation energy -1257 kJ/mol

### TiH19C6N3Cl2
Space group P2_1/c (No. 14), 124 atoms in the conventional cell
Cell: a = 8.126 Å, b = 11.407 Å, c = 13.213 Å, β = 96.54 °
Ti ×4 at 0.7270 0.7279 0.7562; neighbours 3 N at 1.86–2.25 Å, 2 Cl at 2.35–2.40 Å
H ×4 at 0.7714 0.6534 0.5633; neighbours 1 N at 1.02 Å
H ×4 at 0.8388 0.4461 0.9001; neighbours 1 C at 1.09 Å
H ×4 at 0.6348 0.4934 0.8570; neighbours 1 C at 1.09 Å
H ×4 at 0.7315 0.5384 0.9786; neighbours 1 C at 1.10 Å
H ×4 at 0.9714 0.6812 0.9814; neighbours 1 C at 1.09 Å
H ×4 at 0.0731 0.5916 0.8967; neighbours 1 C at 1.09 Å
H ×4 at 0.0192 0.7384 0.8637; neighbours 1 C at 1.10 Å
H ×4 at 0.3296 0.7667 0.6051; neighbours 1 C at 1.10 Å
H ×4 at 0.3658 0.6149 0.5871; neighbours 1 C at 1.09 Å
H ×4 at 0.5128 0.7200 0.5562; neighbours 1 C at 1.09 Å
H ×4 at 0.4589 0.6620 0.8643; neighbours 1 C at 1.09 Å
H ×4 at 0.2960 0.7291 0.7850; neighbours 1 C at 1.10 Å
H ×4 at 0.3368 0.5766 0.7714; neighbours 1 C at 1.09 Å
H ×4 at 0.6109 0.4977 0.6234; neighbours 1 C at 1.09 Å
H ×4 at 0.7920 0.4533 0.7016; neighbours 1 C at 1.09 Å
H ×4 at 0.7863 0.4470 0.5671; neighbours 1 C at 1.09 Å
H ×4 at 0.0298 0.5593 0.5715; neighbours 1 C at 1.09 Å
H ×4 at 0.0428 0.5625 0.7055; neighbours 1 C at 1.09 Å
H ×4 at 0.0476 0.6962 0.6363; neighbours 1 C at 1.09 Å
C ×4 at 0.7517 0.5194 0.8998; neighbours 3 H at 1.09 Å, 1 N at 1.45 Å
C ×4 at 0.9793 0.6595 0.9014; neighbours 3 H at 1.09 Å, 1 N at 1.45 Å
C ×4 at 0.4250 0.6984 0.6099; neighbours 3 H at 1.09 Å, 1 N at 1.45 Å
C ×4 at 0.3937 0.6625 0.7875; neighbours 3 H at 1.09 Å, 1 N at 1.46 Å
C ×4 at 0.7454 0.4965 0.6306; neighbours 3 H at 1.09 Å, 1 N at 1.48 Å
C ×4 at 0.9946 0.6088 0.6364; neighbours 3 H at 1.09 Å, 1 N at 1.48 Å
N ×4 at 0.8187 0.6209 0.8530; neighbours 2 C at 1.45 Å, 1 Ti at 1.86 Å
N ×4 at 0.5072 0.6902 0.7132; neighbours 2 C at 1.45 Å, 1 Ti at 1.86 Å
N ×4 at 0.8127 0.6166 0.6321; neighbours 1 H at 1.02 Å, 2 C at 1.48 Å, 1 Ti at 2.25 Å
Cl ×4 at 0.6784 0.8715 0.8822; neighbours 1 Ti at 2.40 Å
Cl ×4 at 0.8563 0.8753 0.6691; neighbours 1 Ti at 2.35 Å
Volume 304.2 Å³ per formula unit, formation energy -979 kJ/mol

### W3H12C4NCl9
Space group P-3m1 (No. 164), 58 atoms in the conventional cell
Cell: a = 10.663 Å, c = 8.440 Å
H ×12 at 0.8731 0.3529 0.6945; neighbours 1 C at 1.09 Å
H ×6 at 0.7224 0.2776 0.9278; neighbours 1 C at 1.09 Å
H ×6 at 0.4085 0.8170 0.4779; neighbours 1 C at 1.09 Å
W ×6 at 0.9091 0.0909 0.1373; neighbours 5 Cl at 2.39–2.43 Å, 2 W at 2.86 Å
C ×6 at 0.4095 0.8190 0.3492; neighbours 3 H at 1.09 Å, 1 N at 1.49 Å
C ×2 at 0.3333 0.6667 0.1135; neighbours 3 H at 1.09 Å, 1 N at 1.49 Å
N ×2 at 0.6667 0.3333 0.7099; neighbours 4 C at 1.49 Å
Cl ×6 at 0.6028 0.8014 0.6971; neighbours 1 W at 2.43 Å
Cl ×6 at 0.6827 0.0000 0.0000; neighbours 2 W at 2.40 Å
Cl ×6 at 0.7925 0.8963 0.3223; neighbours 2 W at 2.39 Å
Volume 415.5 Å³ per formula unit, formation energy -1446 kJ/mol